## Relaxed crystal structures (calculated, machine-learned potential, ±0.03 eV per atom)

### SmEuCrZrO6
Space group P1 (No. 1), 10 atoms in the conventional cell
Cell: a = 5.555 Å, b = 5.566 Å, c = 5.595 Å, α = 90.36 °, β = 119.46 °, γ = 119.65 °
Sm ×1 at 0.5085 0.2411 0.7729
Eu ×1 at 0.4913 0.7477 0.2408
Zr ×1 at 0.9997 0.5003 0.5013
Cr ×1 at 0.9998 0.9996 0.9993
O ×1 at 0.5110 0.8129 0.7921
O ×1 at 0.4891 0.2039 0.1891
O ×1 at 0.9831 0.2917 0.8014
O ×1 at 0.9699 0.6850 0.1731
O ×1 at 0.9446 0.7778 0.6786
O ×1 at 0.1029 0.2401 0.3514
Volume 123.6 Å³ per formula unit, formation energy -33.51 eV per formula unit

---

### Sr2EuCrO6
Space group Fm-3m (No. 225), 40 atoms in the conventional cell
Cell: a = 8.131 Å
Sr ×8 at 0.7500 0.7500 0.7500
Eu ×4 at 0.0000 0.0000 0.0000
Cr ×4 at 0.0000 0.5000 0.0000
O ×24 at 0.2283 0.5000 0.0000
Volume 134.4 Å³ per formula unit, formation energy -27.24 eV per formula unit
Same arrangement of atoms: Na2AgAlBr6, Sr2TiSbO6, Cs2LiNdF6, K2NaTaI6

---

### SrEuCrWO6
Space group F-43m (No. 216), 40 atoms in the conventional cell
Cell: a = 7.801 Å
Sr ×4 at 0.0000 0.0000 0.0000
Eu ×4 at 0.5000 0.5000 0.5000
Cr ×4 at 0.7500 0.7500 0.7500
W ×4 at 0.2500 0.7500 0.7500
O ×24 at 0.0009 0.7500 0.7500
Volume 118.7 Å³ per formula unit, formation energy -27.92 eV per formula unit
Same arrangement of atoms: NiEuSnWO6, KLiBaZnF6, KPrMnWO6, KSmTiSnO6

---

### SrEuCrZrO6
Space group F-43m (No. 216), 40 atoms in the conventional cell
Cell: a = 7.917 Å
Sr ×4 at 0.7500 0.7500 0.7500
Eu ×4 at 0.7500 0.7500 0.2500
Zr ×4 at 0.0000 0.5000 0.5000
Cr ×4 at 0.0000 0.5000 0.0000
O ×24 at 0.2425 0.0000 0.5000
Volume 124.1 Å³ per formula unit, formation energy -31.59 eV per formula unit
Same arrangement of atoms: PrEuNbVO6, KCaYSeO6, BaSrGdCrO6, NaEuHfZrO6